Relaxed crystal structure (computed, from a machine-learned potential, ±0.03 eV per atom)

### HgGa2S4
Space group I-4 (No. 82), 14 atoms in the conventional cell
Cell: a = 5.499 Å, c = 10.208 Å
Ga ×2 at 0.0000 0.0000 0.5000; neighbours 4 S at 2.28 Å
Ga ×2 at 0.5000 0.0000 0.7500; neighbours 4 S at 2.28 Å
Hg ×2 at 0.0000 0.5000 0.7500; neighbours 4 S at 2.53 Å
S ×8 at 0.7268 0.7659 0.6117; neighbours 2 Ga at 2.28 Å, 1 Hg at 2.53 Å
Volume 154.4 Å³ per formula unit, formation energy -5.08 eV per formula unit